Crystal structures (calculated, machine-learned potential, ±1.2 kcal/mol per atom)

### Co2CuFe3P6O24
Space group R3 (No. 146), 108 atoms in the conventional cell
Cell: a = 8.493 Å, c = 19.815 Å
Fe ×3 at 0.0000 0.0000 0.3538; neighbours 6 O at 1.89–2.08 Å
Fe ×3 at 0.0000 0.0000 0.1445; neighbours 6 O at 1.89–2.07 Å
Fe ×3 at 0.0000 0.0000 0.6457; neighbours 6 O at 1.88–2.08 Å
Co ×3 at 0.0000 0.0000 0.9997; neighbours 6 O at 2.03–2.04 Å
Co ×3 at 0.0000 0.0000 0.4992; neighbours 6 O at 2.02–2.03 Å
Cu ×3 at 0.0000 0.0000 0.8572; neighbours 6 O at 1.90–2.01 Å
P ×9 at 0.0380 0.3703 0.4179; neighbours 4 O at 1.50–1.56 Å
P ×9 at 0.3675 0.3337 0.5821; neighbours 4 O at 1.50–1.56 Å
O ×9 at 0.9826 0.1884 0.6885; neighbours 1 P at 1.50 Å, 1 Fe at 1.88 Å
O ×9 at 0.8461 0.3470 0.4045; neighbours 1 P at 1.56 Å, 1 Co at 2.04 Å, 1 Fe at 2.07 Å
O ×9 at 0.1295 0.4700 0.4816; neighbours 1 P at 1.50 Å, 1 Cu at 1.90 Å
O ×9 at 0.0062 0.1742 0.4287; neighbours 1 P at 1.56 Å, 1 Co at 2.02 Å, 1 Fe at 2.08 Å
O ×9 at 0.4724 0.3447 0.5196; neighbours 1 P at 1.50 Å, 1 Fe at 1.89 Å
O ×9 at 0.3433 0.5021 0.5946; neighbours 1 P at 1.56 Å, 1 Cu at 2.01 Å, 1 Co at 2.03 Å
O ×9 at 0.1744 0.1679 0.5709; neighbours 1 P at 1.55 Å, 1 Co at 2.03 Å, 1 Fe at 2.08 Å
O ×9 at 0.1949 0.2051 0.3116; neighbours 1 P at 1.51 Å, 1 Fe at 1.89 Å
Volume 412.5 Å³ per formula unit, formation energy −1623 kcal/mol
Same arrangement of atoms: Co2Fe3NbP6O24, Co2Ti3NbP6O24, NiFe3Sn2P6O24, Ni2Fe3P6TeO24

### RuAs
Space group Pnma (No. 62), 8 atoms in the conventional cell
Cell: a = 5.720 Å, b = 3.296 Å, c = 6.331 Å
As ×4 at 0.6950 0.7500 0.0671; neighbours 6 Ru at 2.45–2.56 Å
Ru ×4 at 0.5006 0.7500 0.7037; neighbours 6 As at 2.45–2.56 Å, 6 Ru at 2.92–3.30 Å
Volume 29.8 Å³ per formula unit, formation energy −15 kcal/mol

---

YbSmPd2
Space group Fm-3m (No. 225), 16 atoms in the conventional cell
Cell: a = 6.979 Å
Yb ×4 at 0.0000 0.5000 0.5000
Sm ×4 at 0.0000 0.0000 0.5000
Pd ×8 at 0.2500 0.7500 0.7500
Volume 85.0 Å³ per formula unit, formation energy -74 kcal/mol
Same arrangement of atoms: ThAgHg2

CuH6C4N8
Space group P2_1/c (No. 14), 38 atoms in the conventional cell
Cell: a = 6.945 Å, b = 9.638 Å, c = 6.969 Å, β = 112.05 °
Cu ×2 at 0.0000 0.5000 0.5000
H ×4 at 0.6114 0.5231 0.3545
H ×4 at 0.6989 0.5884 0.5895
H ×4 at 0.7017 0.6830 0.3959
C ×4 at 0.1269 0.7968 0.4069
C ×4 at 0.2574 0.0108 0.5135
N ×4 at 0.7235 0.5849 0.4542
N ×4 at 0.0998 0.6785 0.4213
N ×4 at 0.1440 0.9268 0.3672
N ×4 at 0.3541 0.0947 0.6319
Volume 216.2 Å³ per formula unit, formation energy 48 kcal/mol

MoW3Te6S2
Space group P3m1 (No. 156), 12 atoms in the conventional cell
Cell: a = 3.419 Å, c = 35.878 Å
Te ×1 at 0.0000 0.0000 0.7104
Te ×1 at 0.3333 0.6667 0.0498
Te ×1 at 0.3333 0.6667 0.4099
Te ×1 at 0.3333 0.6667 0.1525
Te ×1 at 0.3333 0.6667 0.5128
Te ×1 at 0.0000 0.0000 0.6077
Mo ×1 at 0.3333 0.6667 0.2813
W ×1 at 0.0000 0.0000 0.1011
W ×1 at 0.0000 0.0000 0.4614
W ×1 at 0.3333 0.6667 0.6591
S ×1 at 0.0000 0.0000 0.3227
S ×1 at 0.0000 0.0000 0.2400
Volume 363.1 Å³ per formula unit, formation energy -72 kcal/mol

ScAu2In
Space group Fm-3m (No. 225), 16 atoms in the conventional cell
Cell: a = 6.652 Å
Sc ×4 at 0.0000 0.0000 0.0000
In ×4 at 0.5000 0.5000 0.5000
Au ×8 at 0.2500 0.2500 0.7500
Volume 73.6 Å³ per formula unit, formation energy -60 kcal/mol
Same arrangement of atoms: TiOs2Si, TaTc2Sb, TiTc2Si, V2MnFe

HfVF6
Space group Fm-3m (No. 225), 32 atoms in the conventional cell
Cell: a = 8.115 Å
Hf ×4 at 0.0000 0.5000 0.0000
V ×4 at 0.5000 0.5000 0.0000
F ×24 at 0.7544 0.5000 0.0000
Volume 133.6 Å³ per formula unit, formation energy -666 kcal/mol
Same arrangement of atoms: CaZrF6, CaSnO6, LiTaF6, ZrVF6

LiSi
Space group P2_1/m (No. 11), 4 atoms in the conventional cell
Cell: a = 3.997 Å, b = 3.683 Å, c = 5.049 Å, β = 112.86 °
Li ×2 at 0.6381 0.7500 0.7809
Si ×2 at 0.9257 0.7500 0.3499
Volume 34.2 Å³ per formula unit, formation energy -4 kcal/mol